## Crystal structures (computed, from a machine-learned potential, ±1.2 kcal/mol per atom)

### LiLa2MoO6
Space group P2_1/c (No. 14), 20 atoms in the conventional cell
Cell: a = 5.549 Å, b = 5.637 Å, c = 9.576 Å, β = 124.21 °
Li ×2 at 0.0000 0.0000 0.0000
La ×4 at 0.7638 0.9471 0.2552
Mo ×2 at 0.5000 0.5000 0.0000
O ×4 at 0.2700 0.7772 0.9555
O ×4 at 0.1639 0.1954 0.4546
O ×4 at 0.3406 0.4779 0.7549
Volume 123.9 Å³ per formula unit, formation energy -693 kcal/mol

### Li5La5Si4N12
Space group P-4b2 (No. 117), 52 atoms in the conventional cell
Cell: a = 11.008 Å, c = 5.566 Å
Li ×8 at 0.2934 0.8847 0.8555
Li ×2 at 0.5000 0.0000 0.0000
La ×8 at 0.3770 0.6176 0.7335
La ×2 at 0.5000 0.0000 0.5000
Si ×8 at 0.6103 0.7678 0.7630
N ×8 at 0.4693 0.8326 0.8041
N ×8 at 0.6061 0.6085 0.7351
N ×4 at 0.2129 0.7129 0.0000
N ×4 at 0.6722 0.8278 0.5000
Volume 337.3 Å³ per formula unit, formation energy -786 kcal/mol
Same arrangement of atoms: Li5Ce5Si4N12

### NaLiLa2Ti4O12
Space group P4/mmm (No. 123), 20 atoms in the conventional cell
Cell: a = 7.737 Å, c = 3.862 Å
Na ×1 at 0.5000 0.5000 0.5000
Li ×1 at 0.0000 0.0000 0.0000
La ×2 at 0.0000 0.5000 0.5000
Ti ×4 at 0.2517 0.2517 0.0000
O ×4 at 0.5000 0.2316 0.0000
O ×4 at 0.0000 0.2543 0.0000
O ×4 at 0.2594 0.2594 0.5000
Volume 231.2 Å³ per formula unit, formation energy -1526 kcal/mol

### NaLiLa2Ti4O12
Space group P1 (No. 1), 20 atoms in the conventional cell
Cell: a = 5.398 Å, b = 5.399 Å, c = 7.848 Å, α = 89.47 °, β = 89.76 °, γ = 89.66 °
Na ×1 at 0.0156 0.5037 0.2162
Li ×1 at 0.9696 0.4416 0.6558
La ×1 at 0.5100 0.0095 0.2335
La ×1 at 0.4902 0.9911 0.7392
Ti ×1 at 0.0024 0.0033 0.9765
Ti ×1 at 0.5135 0.4958 0.9779
Ti ×1 at 0.5011 0.4961 0.4790
Ti ×1 at 0.0056 0.9799 0.4821
O ×1 at 0.7729 0.2815 0.4577
O ×1 at 0.9660 0.0655 0.7460
O ×1 at 0.2840 0.2311 0.9993
O ×1 at 0.2451 0.7534 0.9585
O ×1 at 0.2874 0.2052 0.4955
O ×1 at 0.4551 0.5421 0.2500
O ×1 at 0.5583 0.4690 0.7467
O ×1 at 0.6952 0.7993 0.4960
O ×1 at 0.7656 0.2713 0.0440
O ×1 at 0.7212 0.7930 0.9955
O ×1 at 0.0337 0.9538 0.2507
O ×1 at 0.2076 0.7138 0.5498
Volume 228.7 Å³ per formula unit, formation energy -1531 kcal/mol

### LiLaNb2O7
Space group I-4m2 (No. 119), 22 atoms in the conventional cell
Cell: a = 3.867 Å, c = 19.427 Å
Li ×2 at 0.0000 0.5000 0.2500
La ×2 at 0.5000 0.5000 0.5000
Nb ×4 at 0.5000 0.5000 0.1162
O ×4 at 0.0000 0.5000 0.4044
O ×2 at 0.5000 0.5000 0.0000
O ×4 at 0.5000 0.5000 0.2074
O ×4 at 0.5000 0.0000 0.4071
Volume 145.2 Å³ per formula unit, formation energy -778 kcal/mol

### LiLa2Nb8O24
Space group P1 (No. 1), 35 atoms in the conventional cell
Cell: a = 7.728 Å, b = 7.772 Å, c = 8.823 Å, α = 89.93 °, β = 64.52 °, γ = 89.24 °
Li ×1 at 0.9283 0.9404 0.0167
La ×1 at 0.4832 0.9884 0.0010
La ×1 at 0.9975 0.5029 0.0153
Nb ×1 at 0.6126 0.7486 0.2748
Nb ×1 at 0.1145 0.7494 0.2747
Nb ×1 at 0.6174 0.2486 0.2485
Nb ×1 at 0.1039 0.2440 0.2823
Nb ×1 at 0.3733 0.7298 0.7519
Nb ×1 at 0.8637 0.7303 0.7507
Nb ×1 at 0.3781 0.2359 0.7221
Nb ×1 at 0.8635 0.2363 0.7609
O ×1 at 0.3877 0.7677 0.2346
O ×1 at 0.8969 0.7656 0.2154
O ×1 at 0.3879 0.2517 0.2255
O ×1 at 0.8928 0.2561 0.2280
O ×1 at 0.1225 0.7131 0.7614
O ×1 at 0.6243 0.8029 0.7540
O ×1 at 0.1236 0.2987 0.7626
O ×1 at 0.6152 0.2132 0.7700
O ×1 at 0.6566 0.0072 0.1911
O ×1 at 0.1520 0.0065 0.2162
O ×1 at 0.6456 0.5071 0.2611
O ×1 at 0.1140 0.5042 0.2516
O ×1 at 0.3304 0.0081 0.7847
O ×1 at 0.8816 0.0057 0.8064
O ×1 at 0.4146 0.4961 0.7398
O ×1 at 0.8573 0.5011 0.7241
O ×1 at 0.7598 0.7277 0.9920
O ×1 at 0.2653 0.7397 0.9919
O ×1 at 0.7619 0.2962 0.9976
O ×1 at 0.2544 0.2670 0.9977
O ×1 at 0.5051 0.7823 0.4999
O ×1 at 0.0052 0.7809 0.4993
O ×1 at 0.5071 0.2221 0.4873
O ×1 at 0.0024 0.2243 0.5088
Volume 478.3 Å³ per formula unit, formation energy -2353 kcal/mol

### Li4La3Nb12O36
Space group P1 (No. 1), 55 atoms in the conventional cell
Cell: a = 7.730 Å, b = 9.587 Å, c = 11.014 Å, α = 107.96 °, β = 90.58 °, γ = 112.74 °
Li ×1 at 0.4998 0.0630 0.4715
Li ×1 at 0.1432 0.3873 0.8085
Li ×1 at 0.0962 0.0715 0.9806
Li ×1 at 0.8184 0.7219 0.1410
La ×1 at 0.0042 0.0055 0.4991
La ×1 at 0.3363 0.6706 0.1663
La ×1 at 0.6674 0.3393 0.8332
Nb ×1 at 0.2425 0.0085 0.2394
Nb ×1 at 0.7467 0.0144 0.2442
Nb ×1 at 0.7799 0.0103 0.7647
Nb ×1 at 0.5754 0.6764 0.9039
Nb ×1 at 0.1086 0.6760 0.4320
Nb ×1 at 0.4140 0.3505 0.5773
Nb ×1 at 0.6016 0.6792 0.4268
Nb ×1 at 0.2735 0.0050 0.7528
Nb ×1 at 0.0781 0.6829 0.9107
Nb ×1 at 0.9108 0.3444 0.5711
Nb ×1 at 0.4480 0.3449 0.1016
Nb ×1 at 0.9349 0.3440 0.0921
O ×1 at 0.6473 0.7882 0.3024
O ×1 at 0.8604 0.7017 0.4438
O ×1 at 0.4806 0.9815 0.2573
O ×1 at 0.3247 0.6311 0.3798
O ×1 at 0.9772 0.9723 0.2590
O ×1 at 0.1889 0.8551 0.3703
O ×1 at 0.6635 0.8666 0.5658
O ×1 at 0.5396 0.4638 0.2686
O ×1 at 0.9959 0.5302 0.2304
O ×1 at 0.3196 0.1718 0.4108
O ×1 at 0.2032 0.7944 0.6024
O ×1 at 0.8018 0.1245 0.4360
O ×1 at 0.6424 0.7997 0.8038
O ×1 at 0.5030 0.5241 0.5280
O ×1 at 0.9717 0.4656 0.4691
O ×1 at 0.1538 0.8647 0.8687
O ×1 at 0.9933 0.9656 0.7114
O ×1 at 0.5298 0.0337 0.7819
O ×1 at 0.8543 0.1915 0.7078
O ×1 at 0.6454 0.3096 0.5919
O ×1 at 0.3210 0.1220 0.6371
O ×1 at 0.1463 0.3117 0.5930
O ×1 at 0.4695 0.4583 0.7683
O ×1 at 0.3175 0.1864 0.9004
O ×1 at 0.1358 0.7904 0.1024
O ×1 at 0.8864 0.1230 0.9359
O ×1 at 0.9872 0.5085 0.7442
O ×1 at 0.6538 0.8375 0.0775
O ×1 at 0.2880 0.1285 0.1327
O ×1 at 0.8416 0.1868 0.1929
O ×1 at 0.6584 0.2926 0.0447
O ×1 at 0.1928 0.3635 0.1096
O ×1 at 0.5200 0.5184 0.0361
O ×1 at 0.8121 0.6443 0.9276
O ×1 at 0.9824 0.4516 0.9669
O ×1 at 0.3113 0.6453 0.9247
Volume 708.4 Å³ per formula unit, formation energy -3749 kcal/mol

### Li2LaNb6O18
Space group P-1 (No. 2), 27 atoms in the conventional cell
Cell: a = 3.863 Å, b = 7.991 Å, c = 11.781 Å, α = 89.63 °, β = 89.84 °, γ = 89.56 °
Li ×2 at 0.5080 0.1426 0.1785
La ×1 at 0.5000 0.0000 0.5000
Nb ×2 at 0.9968 0.2841 0.3425
Nb ×2 at 0.0170 0.7643 0.3165
Nb ×2 at 0.0267 0.2627 0.0078
O ×2 at 0.9961 0.5085 0.3444
O ×2 at 0.9972 0.9972 0.3383
O ×2 at 0.4965 0.2306 0.3330
O ×2 at 0.5043 0.7638 0.3454
O ×2 at 0.9954 0.2435 0.1703
O ×2 at 0.0110 0.7482 0.1606
O ×2 at 0.5021 0.2173 0.0131
O ×1 at 0.0000 0.0000 0.0000
O ×2 at 0.9959 0.2208 0.4969
O ×1 at 0.0000 0.5000 0.0000
Volume 363.7 Å³ per formula unit, formation energy -1744 kcal/mol

## Crystal structure (±0.7 kcal/mol per atom)

Li5La3Nb2O12
Space group P1 (No. 1), 88 atoms in the conventional cell
Cell: a = 11.009 Å, b = 11.017 Å, c = 11.037 Å, α = 110.03 °, β = 109.51 °, γ = 108.60 °
Li: neighbours 4 to 5 O at 1.79–2.48 Å
La: neighbours 8 O at 2.39–2.77 Å
Nb: neighbours 6 O at 1.93–2.09 Å
O: neighbours 1 Nb at 1.93–2.09 Å, 1 to 3 Li at 1.79–2.48 Å, 2 La at 2.39–2.77 Å
Volume 258.5 Å³ per formula unit, formation energy -1549 kcal/mol